Relaxed crystal structures (computed, machine-learned potential, ±0.7 kcal/mol per atom)

MgNiLaO3
Space group Cm (No. 8), 12 atoms in the conventional cell
Cell: a = 11.455 Å, b = 3.996 Å, c = 3.299 Å, β = 105.73 °
La ×2 at 0.8377 0.5000 0.1742; neighbours 8 O at 2.39–2.69 Å
Mg ×2 at 0.6369 0.0000 0.4769; neighbours 5 O at 2.04–2.08 Å
Ni ×2 at 0.0087 0.0000 0.7665; neighbours 4 O at 2.03–2.07 Å
O ×2 at 0.8254 0.0000 0.6383; neighbours 1 Ni at 2.03 Å, 1 Mg at 2.08 Å, 4 La at 2.54–2.65 Å
O ×2 at 0.6661 0.5000 0.5722; neighbours 2 Mg at 2.04 Å, 1 Ni at 2.07 Å, 2 La at 2.39–2.64 Å
O ×2 at 0.0247 0.5000 0.8719; neighbours 2 Ni at 2.03 Å, 2 Mg at 2.06 Å, 2 La at 2.60–2.69 Å
Volume 72.7 Å³ per formula unit, formation energy -348 kcal/mol

MgNiLa2TiO6
Space group P1 (No. 1), 11 atoms in the conventional cell
Cell: a = 5.432 Å, b = 5.436 Å, c = 6.611 Å, α = 77.51 °, β = 67.04 °, γ = 86.68 °
La ×1 at 0.1211 0.5182 0.7254; neighbours 7 O at 2.26–2.98 Å
La ×1 at 0.8471 0.4587 0.3040; neighbours 7 O at 2.27–3.25 Å
Mg ×1 at 0.5496 0.0522 0.9194; neighbours 5 O at 2.03–2.08 Å
Ti ×1 at 0.4814 0.5115 0.0209; neighbours 6 O at 1.94–2.28 Å
Ni ×1 at 0.0043 0.9941 0.0133; neighbours 4 O at 1.97–2.00 Å
O ×1 at 0.3247 0.7923 0.8803; neighbours 1 Ti at 1.94 Å, 1 Ni at 2.00 Å, 1 Mg at 2.04 Å, 2 La at 2.50–3.25 Å
O ×1 at 0.7093 0.2359 0.0878; neighbours 1 Ti at 1.97 Å, 1 Ni at 1.99 Å, 1 Mg at 2.08 Å, 2 La at 2.40–2.78 Å
O ×1 at 0.7839 0.7571 0.9641; neighbours 1 Ni at 1.97 Å, 1 Mg at 2.03 Å, 1 Ti at 2.04 Å, 2 La at 2.43–2.60 Å
O ×1 at 0.2112 0.2570 0.0486; neighbours 1 Ni at 1.97 Å, 1 Ti at 2.00 Å, 1 Mg at 2.07 Å, 2 La at 2.43–2.50 Å
O ×1 at 0.2908 0.5336 0.3509; neighbours 1 Ti at 2.05 Å, 3 La at 2.26–2.93 Å
O ×1 at 0.6766 0.3895 0.6852; neighbours 1 Mg at 2.08 Å, 3 La at 2.27–2.98 Å, 1 Ti at 2.28 Å
Volume 175.5 Å³ per formula unit, formation energy -701 kcal/mol

MgNi3La4WO12
Space group P-1 (No. 2), 21 atoms in the conventional cell
Cell: a = 5.033 Å, b = 5.464 Å, c = 9.963 Å, α = 92.38 °, β = 99.07 °, γ = 92.82 °
La ×2 at 0.4678 0.9905 0.7916; neighbours 9 O at 2.31–3.29 Å
La ×2 at 0.0196 0.5387 0.3064; neighbours 9 O at 2.38–3.38 Å
Mg ×1 at 0.5000 0.0000 0.5000; neighbours 6 O at 1.98–2.16 Å
Ni ×1 at 0.0000 0.0000 0.0000; neighbours 4 O at 1.95–2.16 Å
Ni ×1 at 0.5000 0.5000 0.5000; neighbours 4 O at 2.04 Å
Ni ×1 at 0.0000 0.0000 0.5000; neighbours 6 O at 2.05–2.07 Å
W ×1 at 0.5000 0.5000 0.0000; neighbours 6 O at 1.90–1.95 Å
O ×2 at 0.8235 0.0220 0.6720; neighbours 1 Ni at 2.05 Å, 1 Mg at 2.16 Å, 4 La at 2.31–3.29 Å
O ×2 at 0.3888 0.4434 0.1704; neighbours 1 W at 1.90 Å, 4 La at 2.53–3.26 Å
O ×2 at 0.3080 0.2410 0.5975; neighbours 1 Mg at 1.98 Å, 2 Ni at 2.04–2.07 Å, 2 La at 2.38–2.47 Å
O ×2 at 0.7962 0.7153 0.0961; neighbours 1 W at 1.95 Å, 1 Ni at 2.16 Å, 2 La at 2.47 Å
O ×2 at 0.2562 0.7369 0.5776; neighbours 2 Ni at 2.04–2.07 Å, 1 Mg at 2.09 Å, 3 La at 2.44–2.92 Å
O ×2 at 0.7128 0.2169 0.0229; neighbours 1 W at 1.93 Å, 1 Ni at 1.95 Å, 3 La at 2.48–3.38 Å
Volume 269.9 Å³ per formula unit, formation energy -1263 kcal/mol

Mg3LaO4
Space group P4mm (No. 99), 8 atoms in the conventional cell
Cell: a = 4.074 Å, c = 6.559 Å
La ×1 at 0.5000 0.5000 0.8991; neighbours 5 O at 2.42–2.50 Å
Mg ×2 at 0.5000 0.0000 0.4260; neighbours 5 O at 2.04–2.15 Å
Mg ×1 at 0.0000 0.0000 0.1168; neighbours 5 O at 1.97–2.04 Å
O ×2 at 0.0000 0.5000 0.0989; neighbours 3 Mg at 2.04–2.15 Å, 2 La at 2.42 Å
O ×1 at 0.0000 0.0000 0.4169; neighbours 5 Mg at 1.97–2.04 Å
O ×1 at 0.5000 0.5000 0.5175; neighbours 4 Mg at 2.12 Å, 1 La at 2.50 Å
Volume 108.9 Å³ per formula unit, formation energy -530 kcal/mol

MgLa2O4
Space group I4/mmm (No. 139), 14 atoms in the conventional cell
Cell: a = 3.861 Å, c = 12.543 Å
La ×4 at 0.0000 0.0000 0.6365; neighbours 9 O at 2.34–2.78 Å
Mg ×2 at 0.5000 0.5000 0.5000; neighbours 6 O at 1.93–2.22 Å
O ×4 at 0.0000 0.5000 0.0000; neighbours 2 Mg at 1.93 Å, 4 La at 2.58 Å
O ×4 at 0.0000 0.0000 0.8233; neighbours 1 Mg at 2.22 Å, 5 La at 2.34–2.78 Å
Volume 93.5 Å³ per formula unit, formation energy -567 kcal/mol

MgLaO3
Space group R-3m (No. 166), 15 atoms in the conventional cell
Cell: a = 5.344 Å, c = 7.223 Å
La ×3 at 0.3333 0.6667 0.6667; neighbours 12 O at 2.67–2.86 Å
Mg ×3 at 0.6667 0.3333 0.8333; neighbours 6 O at 1.96 Å
O ×9 at 0.8333 0.1667 0.6667; neighbours 2 Mg at 1.96 Å, 4 La at 2.67–2.86 Å
Volume 59.6 Å³ per formula unit, formation energy -321 kcal/mol